## Relaxed crystal structures (computed, machine-learned potential, ±0.03 eV/atom)

### Sr2MgCuP2O8
Space group P1 (No. 1), 14 atoms in the conventional cell
Cell: a = 5.186 Å, b = 6.313 Å, c = 6.561 Å, α = 103.68 °, β = 92.13 °, γ = 113.57 °
Sr ×1 at 0.1688 0.8485 0.7185
Sr ×1 at 0.8434 0.1589 0.2707
Mg ×1 at 0.5057 0.5106 0.9716
Cu ×1 at 0.4927 0.3988 0.5553
P ×1 at 0.8474 0.2154 0.7871
P ×1 at 0.1512 0.7955 0.2092
O ×1 at 0.2767 0.0523 0.3632
O ×1 at 0.9114 0.4074 0.6639
O ×1 at 0.7343 0.9693 0.6259
O ×1 at 0.0516 0.6104 0.3334
O ×1 at 0.6234 0.2320 0.9330
O ×1 at 0.9012 0.7750 0.0588
O ×1 at 0.1100 0.2513 0.9335
O ×1 at 0.3823 0.7745 0.0759
Volume 189.2 Å³ per formula unit, formation energy -2.708 eV/atom

### Sr2MgCuP2O8
Space group P1 (No. 1), 14 atoms in the conventional cell
Cell: a = 5.777 Å, b = 6.173 Å, c = 7.769 Å, α = 68.36 °, β = 68.77 °, γ = 89.10 °
Sr ×1 at 0.1493 0.1841 0.5848
Sr ×1 at 0.7307 0.8024 0.4154
Mg ×1 at 0.2148 0.4922 0.0057
Cu ×1 at 0.6591 0.6117 0.9790
P ×1 at 0.7972 0.3384 0.3364
P ×1 at 0.1411 0.6403 0.6669
O ×1 at 0.9059 0.7663 0.6755
O ×1 at 0.5733 0.1971 0.3515
O ×1 at 0.0318 0.2126 0.2787
O ×1 at 0.3088 0.7765 0.7212
O ×1 at 0.7611 0.3684 0.5302
O ×1 at 0.0764 0.3890 0.8317
O ×1 at 0.8685 0.5873 0.1610
O ×1 at 0.2818 0.6337 0.4620
Volume 237.8 Å³ per formula unit, formation energy -2.611 eV/atom

### MgCu6PbO8
Space group P1 (No. 1), 16 atoms in the conventional cell
Cell: a = 6.303 Å, b = 6.489 Å, c = 6.936 Å, α = 63.03 °, β = 64.22 °, γ = 67.83 °
Mg ×1 at 0.2952 0.3118 0.1793
Cu ×1 at 0.5090 0.9602 0.0107
Cu ×1 at 0.4954 0.9836 0.5173
Cu ×1 at 0.0013 0.9897 0.5159
Cu ×1 at 0.9812 0.4937 0.5182
Cu ×1 at 0.9423 0.5326 0.0007
Cu ×1 at 0.6089 0.5998 0.8659
Pb ×1 at 0.9812 0.9834 0.0389
O ×1 at 0.0386 0.5953 0.1914
O ×1 at 0.8279 0.8219 0.4933
O ×1 at 0.1775 0.1823 0.5111
O ×1 at 0.3831 0.8826 0.8470
O ×1 at 0.1716 0.0624 0.1803
O ×1 at 0.5894 0.0594 0.1915
O ×1 at 0.8479 0.9147 0.8389
O ×1 at 0.8993 0.3766 0.8496
Volume 221.9 Å³ per formula unit, formation energy -0.900 eV/atom

### MgCu2Pb2O4
Space group P-1 (No. 2), 9 atoms in the conventional cell
Cell: a = 5.498 Å, b = 5.800 Å, c = 6.353 Å, α = 63.00 °, β = 65.85 °, γ = 62.21 °
Mg ×1 at 0.0000 0.5000 0.5000
Cu ×1 at 0.0000 0.0000 0.0000
Cu ×1 at 0.0000 0.5000 0.0000
Pb ×2 at 0.6059 0.1320 0.6147
O ×2 at 0.8547 0.7189 0.1905
O ×2 at 0.6311 0.7351 0.6526
Volume 154.6 Å³ per formula unit, formation energy -1.178 eV/atom

* * *

## MgCu2O4 polymorphs (±1.1 kcal/mol)

a) C222_1, 69.2 Å³ per formula unit, energy above the lowest 0.0 kcal/mol; a = 3.355 Å, b = 9.865 Å, c = 8.359 Å
   Mg: 6 O at 2.03–2.22 Å
   Cu: 4 O at 1.83–1.86 Å
   O: 2 Cu at 1.83–1.86 Å, 1 to 2 Mg at 2.03–2.22 Å
b) I4_1/a, 66.8 Å³ per formula unit, energy above the lowest 4.2 kcal/mol; a = 5.368 Å, c = 9.269 Å
   Mg: 8 O at 2.20–2.30 Å
   Cu: 4 O at 1.82 Å
   O: 2 Cu at 1.82 Å, 2 Mg at 2.20–2.30 Å
c) Pbcm, 67.8 Å³ per formula unit, energy above the lowest 1.0 kcal/mol; a = 3.059 Å, b = 9.818 Å, c = 9.032 Å
   Mg: 8 O at 2.08–2.47 Å
   Cu: 5 O at 1.82–2.47 Å
   O: 2 to 4 Cu at 1.82–2.47 Å, 2 Mg at 2.08–2.47 Å
d) Pnma, 63.6 Å³ per formula unit, energy above the lowest 25.8 kcal/mol; a = 8.756 Å, b = 2.856 Å, c = 10.181 Å
   Mg: 8 O at 2.18–2.57 Å
   Cu: 6 O at 1.91–2.01 Å
   O: 3 Cu at 1.91–2.01 Å, 2 Mg at 2.18–2.57 Å
e) P3m1, 70.6 Å³ per formula unit, energy above the lowest 20.0 kcal/mol; a = 5.853 Å, c = 14.278 Å
   Mg: 4 to 6 O at 1.93–2.06 Å
   Cu: 4 to 6 O at 1.91–2.02 Å
   O: 2 to 4 Cu at 1.91–2.02 Å, 0 to 2 Mg at 1.93–2.06 Å
f) Fd-3m, 70.7 Å³ per formula unit, energy above the lowest 16.1 kcal/mol; a = 8.271 Å
   Mg: 4 O at 1.96 Å
   Cu: 6 O at 1.98 Å
   O: 1 Mg at 1.96 Å, 3 Cu at 1.98 Å
g) C2/m, 75.0 Å³ per formula unit, energy above the lowest 34.6 kcal/mol; a = 14.942 Å, b = 2.793 Å, c = 8.043 Å, β = 116.6 °
   Mg: 5 O at 2.00–2.03 Å
   Cu: 5 to 6 O at 1.83–2.31 Å
   O: 2 to 3 Cu at 1.83–2.31 Å, 0 to 2 Mg at 2.00–2.03 Å
h) P1, 70.2 Å³ per formula unit, energy above the lowest 24.9 kcal/mol; a = 5.801 Å, b = 5.850 Å, c = 14.267 Å, α = 88.6 °, β = 88.8 °, γ = 60.5 °
   Mg: 4 to 6 O at 1.94–2.08 Å
   Cu: 4 to 6 O at 1.85–2.27 Å
   O: 2 to 4 Cu at 1.85–2.27 Å, 0 to 2 Mg at 1.94–2.08 Å

* * *

## Mg2Cu2O5 polymorphs (±7 meV/atom)

A) Ima2, 90.5 Å³ per formula unit, energy above the lowest 85 meV/atom
   Mg: 5 O at 1.98–2.19 Å
   Cu: 4 to 6 O at 1.90–1.97 Å
   O: 2 Cu at 1.90–1.97 Å, 2 Mg at 1.98–2.19 Å
B) Pc, 95.3 Å³ per formula unit, energy above the lowest 0 meV/atom
   Mg: 5 to 6 O at 1.94–2.16 Å
   Cu: 5 O at 1.87–2.34 Å
   O: 0 to 1 O at 1.50 Å, 1 to 3 Cu at 1.87–2.34 Å, 1 to 3 Mg at 1.94–2.16 Å

* * *

## Relaxed crystal structure (±0.03 eV/atom)

### MgCu2O4
Space group P3m1 (No. 156), 42 atoms in the conventional cell
Cell: a = 5.853 Å, c = 14.278 Å
Mg ×1 at 0.0000 0.0000 0.0469; neighbours 4 O at 1.94–2.00 Å
Mg ×1 at 0.3333 0.6667 0.3805; neighbours 4 O at 1.93–1.98 Å
Mg ×1 at 0.6667 0.3333 0.3357; neighbours 6 O at 2.01–2.06 Å
Mg ×1 at 0.6667 0.3333 0.7118; neighbours 4 O at 1.95–1.97 Å
Mg ×1 at 0.3333 0.6667 0.0007; neighbours 6 O at 2.02–2.05 Å
Mg ×1 at 0.3333 0.6667 0.6228; neighbours 4 O at 1.96–1.98 Å
Cu ×3 at 0.4990 0.9981 0.1664; neighbours 6 O at 1.94–2.02 Å
Cu ×3 at 0.8325 0.6651 0.4998; neighbours 6 O at 1.94–2.02 Å
Cu ×1 at 0.0000 0.0000 0.6659; neighbours 6 O at 1.96 Å
Cu ×1 at 0.0000 0.0000 0.2870; neighbours 4 O at 1.93 Å
Cu ×3 at 0.1659 0.3318 0.8332; neighbours 6 O at 1.97 Å
Cu ×1 at 0.6667 0.3333 0.9541; neighbours 4 O at 1.91–1.94 Å
O ×3 at 0.1811 0.3623 0.0917; neighbours 2 Cu at 1.94 Å, 2 Mg at 1.94–2.02 Å
O ×1 at 0.3333 0.6667 0.2416; neighbours 1 Mg at 1.98 Å, 3 Cu at 1.99 Å
O ×3 at 0.5129 0.0259 0.4248; neighbours 2 Mg at 1.93–2.01 Å, 2 Cu at 1.94 Å
O ×3 at 0.3583 0.1792 0.2413; neighbours 3 Cu at 1.93–1.95 Å, 1 Mg at 2.06 Å
O ×1 at 0.6667 0.3333 0.5740; neighbours 1 Mg at 1.97 Å, 3 Cu at 1.99 Å
O ×1 at 0.6667 0.3333 0.0899; neighbours 4 Cu at 1.94–2.02 Å
O ×3 at 0.8500 0.7001 0.7534; neighbours 1 Mg at 1.95 Å, 3 Cu at 1.97 Å
O ×3 at 0.7000 0.8500 0.5790; neighbours 1 Mg at 1.96 Å, 3 Cu at 1.96 Å
O ×1 at 0.0000 0.0000 0.9070; neighbours 3 Cu at 1.98 Å, 1 Mg at 2.00 Å
O ×1 at 0.0000 0.0000 0.4228; neighbours 4 Cu at 1.94–2.02 Å
O ×3 at 0.0212 0.5106 0.9095; neighbours 3 Cu at 1.91–1.97 Å, 1 Mg at 2.05 Å
O ×1 at 0.3333 0.6667 0.7616; neighbours 3 Cu at 1.98 Å, 1 Mg at 1.98 Å
Volume 70.6 Å³ per formula unit, formation energy -1.172 eV/atom
Same arrangement of atoms: ZnV2O4

* * *

## Relaxed crystal structures (±0.05 eV/atom)

Mg16Y5Cu5
Space group Cmcm (No. 63), 104 atoms in the conventional cell
Cell: a = 4.088 Å, b = 19.189 Å, c = 28.848 Å
Y ×8 at 0.5000 0.1050 0.1570
Y ×8 at 0.0000 0.4125 0.1226
Y ×4 at 0.0000 0.3732 0.2500
Mg ×8 at 0.0000 0.0744 0.5325
Mg ×8 at 0.5000 0.0466 0.0464
Mg ×8 at 0.0000 0.2443 0.3317
Mg ×8 at 0.5000 0.3384 0.5708
Mg ×8 at 0.5000 0.4825 0.1957
Mg ×8 at 0.0000 0.3088 0.4888
Mg ×8 at 0.5000 0.2791 0.4093
Mg ×4 at 0.5000 0.3780 0.7500
Mg ×4 at 0.5000 0.2351 0.2500
Cu ×8 at 0.5000 0.4751 0.6037
Cu ×8 at 0.0000 0.1652 0.6793
Cu ×4 at 0.5000 0.0292 0.2500
Volume 565.7 Å³ per formula unit, formation energy -0.140 eV/atom

Mg4YCu
Space group Cmmm (No. 65), 48 atoms in the conventional cell
Cell: a = 13.471 Å, b = 20.176 Å, c = 3.881 Å
Y ×4 at 0.6990 0.0000 0.0000
Y ×4 at 0.5000 0.8675 0.0000
Mg ×4 at 0.5000 0.6646 0.0000
Mg ×8 at 0.2454 0.8315 0.0000
Mg ×8 at 0.1321 0.9206 0.5000
Mg ×8 at 0.6181 0.2438 0.5000
Mg ×2 at 0.0000 0.0000 0.0000
Mg ×2 at 0.5000 0.0000 0.5000
Cu ×8 at 0.6599 0.8940 0.5000
Volume 131.9 Å³ per formula unit, formation energy -0.121 eV/atom

MgCuZn
Space group Imma (No. 74), 12 atoms in the conventional cell
Cell: a = 5.050 Å, b = 5.090 Å, c = 7.081 Å
Mg ×4 at 0.0000 0.2500 0.3716
Zn ×4 at 0.7500 0.7500 0.2500
Cu ×4 at 0.0000 0.0000 0.0000
Volume 45.5 Å³ per formula unit, formation energy -0.177 eV/atom

* * *

## Isostructural Mg14QCu, Q = Cr, Mo and W, P-6m2 (No. 187)

compound	a (Å)	c (Å)	volume per formula unit (Å³)	formation energy (eV/atom)
Mg14CrCu	6.251	9.959	337.0	0.081
Mg14MoCu	6.209	9.840	328.5	0.122
Mg14WCu	6.196	9.838	327.0	0.166